Mg3EO4 in Pm-3m (No. 221): E = Cr, Mo and W (calculated, machine-learned potential, ±0.03 eV per atom)

- Mg3CrO4: a 4.235 Å, volume per formula unit 76.0 Å³, E–O distance 2.12 Å, formation energy from the elements -21.77 eV per formula unit
- Mg3MoO4: a 4.282 Å, volume per formula unit 78.5 Å³, E–O distance 2.14 Å, formation energy from the elements -18.55 eV per formula unit
- Mg3WO4: a 4.287 Å, volume per formula unit 78.8 Å³, E–O distance 2.14 Å, formation energy from the elements -16.96 eV per formula unit


JMg6GaO8 in P4/mmm (No. 123): J = Li, Na and K (±3 kJ/mol per atom)

compound,a (Å),c (Å),volume per formula unit (Å³),J–O distance (Å),formation energy (kJ/mol)
LiMg6GaO8,4.162,8.375,145.1,2.08,-4460
NaMg6GaO8,4.243,8.362,150.5,2.12,-4330
KMg6GaO8,4.429,8.373,164.2,2.21,-3983